Relaxed crystal structures (computed, machine-learned potential, ±3 kJ/mol per atom)

TmCrTeO6
Space group P-31c (No. 163), 18 atoms in the conventional cell
Cell: a = 5.090 Å, c = 9.544 Å
Tm ×2 at 0.0000 0.0000 0.5000; neighbours 6 O at 2.26 Å
Cr ×2 at 0.3333 0.6667 0.2500; neighbours 6 O at 1.98 Å
Te ×2 at 0.3333 0.6667 0.7500; neighbours 6 O at 1.92 Å
O ×12 at 0.6454 0.6357 0.3609; neighbours 1 Te at 1.92 Å, 1 Cr at 1.98 Å, 1 Tm at 2.26 Å
Volume 107.1 Å³ per formula unit, formation energy -2078 kJ/mol

ZnPt3O4
Space group P-43n (No. 218), 16 atoms in the conventional cell
Cell: a = 5.685 Å
Zn ×2 at 0.5000 0.5000 0.5000; neighbours 4 O at 2.06 Å
Pt ×6 at 0.7500 0.5000 0.0000; neighbours 4 O at 2.05 Å
O ×8 at 0.7093 0.7093 0.7093; neighbours 3 Pt at 2.05 Å, 1 Zn at 2.06 Å
Volume 91.9 Å³ per formula unit, formation energy -489 kJ/mol

SrCaSn4O12
Space group Amm2 (No. 38), 36 atoms in the conventional cell
Cell: a = 8.251 Å, b = 8.354 Å, c = 7.469 Å
Sr ×2 at 0.0000 0.0000 0.0574; neighbours 10 O at 2.47–2.91 Å
Ca ×2 at 0.5000 0.0000 0.4531; neighbours 6 O at 2.26–2.48 Å
Sn ×8 at 0.2673 0.7758 0.7498; neighbours 6 O at 1.97–2.34 Å
O ×8 at 0.2195 0.6958 0.5058; neighbours 2 Sn at 1.97 Å, 1 Sr at 2.47 Å
O ×4 at 0.2364 0.0000 0.2941; neighbours 2 Sn at 2.34 Å, 1 Ca at 2.48 Å, 1 Sr at 2.63 Å
O ×4 at 0.2986 0.0000 0.6703; neighbours 2 Sn at 1.98 Å, 1 Ca at 2.32 Å
O ×4 at 0.5000 0.2161 0.2703; neighbours 2 Sn at 1.99 Å, 1 Ca at 2.26 Å
O ×4 at 0.0000 0.7821 0.7537; neighbours 2 Sn at 2.21 Å, 2 Sr at 2.78–2.91 Å
Volume 257.4 Å³ per formula unit, formation energy -2921 kJ/mol